# Crystal structures (computed, machine-learned potential, ±1.2 kcal/mol per atom)

Hf2N2O
Space group P1 (No. 1), 40 atoms in the conventional cell
Cell: a = 8.670 Å, b = 8.692 Å, c = 8.710 Å, α = 109.52 °, β = 109.41 °, γ = 109.33 °
Hf ×1 at 0.7577 0.7188 0.9768; neighbours 4 N at 2.07–2.19 Å, 2 O at 2.21–2.27 Å
Hf ×1 at 0.9958 0.5027 0.9909; neighbours 4 N at 2.10–2.18 Å, 2 O at 2.19–2.23 Å
Hf ×1 at 0.9687 0.7492 0.7214; neighbours 4 N at 2.07–2.16 Å, 2 O at 2.29 Å
Hf ×1 at 0.5388 0.2519 0.7838; neighbours 3 N at 2.09–2.21 Å, 3 O at 2.11–2.22 Å
Hf ×1 at 0.7146 0.4689 0.2522; neighbours 3 N at 2.07–2.20 Å, 3 O at 2.11–2.22 Å
Hf ×1 at 0.2142 0.9709 0.2529; neighbours 5 N at 2.10–2.20 Å, 1 O at 2.26 Å
Hf ×1 at 0.4932 0.9869 0.0060; neighbours 3 N at 2.06–2.11 Å, 3 O at 2.19–2.24 Å
Hf ×1 at 0.7476 0.2146 0.4704; neighbours 5 N at 2.11–2.25 Å, 1 O at 2.34 Å
Hf ×1 at 0.0021 0.0115 0.5021; neighbours 5 N at 2.10–2.22 Å, 1 O at 2.28 Å
Hf ×1 at 0.2529 0.7880 0.5413; neighbours 3 N at 2.11–2.19 Å, 3 O at 2.12–2.17 Å
Hf ×1 at 0.4948 0.4926 0.4839; neighbours 4 N at 2.09–2.18 Å, 2 O at 2.25 Å
Hf ×1 at 0.2815 0.5377 0.7479; neighbours 5 N at 2.14–2.22 Å, 1 O at 2.21 Å
Hf ×1 at 0.7877 0.0309 0.7409; neighbours 3 N at 2.05–2.19 Å, 3 O at 2.12–2.23 Å
Hf ×1 at 0.0407 0.2529 0.2915; neighbours 2 O at 2.15 Å, 4 N at 2.15–2.17 Å
Hf ×1 at 0.4653 0.7469 0.2091; neighbours 5 N at 2.13–2.22 Å, 1 O at 2.21 Å
Hf ×1 at 0.2467 0.2843 0.0318; neighbours 4 N at 2.11–2.23 Å, 2 O at 2.16–2.22 Å
N ×1 at 0.7714 0.5126 0.0479; neighbours 4 Hf at 2.11–2.21 Å
N ×1 at 0.2771 0.0457 0.5382; neighbours 4 Hf at 2.11–2.20 Å
N ×1 at 0.7442 0.4696 0.5132; neighbours 4 Hf at 2.13–2.20 Å
N ×1 at 0.9526 0.9672 0.2290; neighbours 4 Hf at 2.07–2.20 Å
N ×1 at 0.5429 0.7706 0.0072; neighbours 4 Hf at 2.07–2.20 Å
N ×1 at 0.7592 0.2686 0.7297; neighbours 4 Hf at 2.09–2.19 Å
N ×1 at 0.2670 0.5396 0.4887; neighbours 4 Hf at 2.11–2.22 Å
N ×1 at 0.0449 0.0320 0.7755; neighbours 4 Hf at 2.11–2.22 Å
N ×1 at 0.4659 0.0106 0.2379; neighbours 4 Hf at 2.06–2.22 Å
N ×1 at 0.2711 0.2284 0.2603; neighbours 4 Hf at 2.09–2.17 Å
N ×1 at 0.2291 0.7668 0.7709; neighbours 4 Hf at 2.09–2.15 Å
N ×1 at 0.7255 0.9479 0.4678; neighbours 4 Hf at 2.05–2.25 Å
N ×1 at 0.5145 0.5429 0.2700; neighbours 4 Hf at 2.07–2.23 Å
N ×1 at 0.0110 0.7382 0.9654; neighbours 4 Hf at 2.07–2.19 Å
N ×1 at 0.0310 0.2737 0.5423; neighbours 4 Hf at 2.10–2.16 Å
N ×1 at 0.2226 0.4853 0.9534; neighbours 4 Hf at 2.12–2.21 Å
O ×1 at 0.9690 0.7244 0.4503; neighbours 4 Hf at 2.11–2.30 Å
O ×1 at 0.9872 0.2634 0.0374; neighbours 4 Hf at 2.15–2.23 Å
O ×1 at 0.4916 0.4540 0.7256; neighbours 4 Hf at 2.11–2.27 Å
O ×1 at 0.7696 0.2362 0.2169; neighbours 4 Hf at 2.16–2.34 Å
O ×1 at 0.5389 0.9915 0.7686; neighbours 4 Hf at 2.17–2.24 Å
O ×1 at 0.7198 0.7726 0.7400; neighbours 4 Hf at 2.12–2.29 Å
O ×1 at 0.4575 0.2254 0.9894; neighbours 4 Hf at 2.16–2.24 Å
O ×1 at 0.2342 0.7241 0.2717; neighbours 4 Hf at 2.16–2.26 Å
Volume 63.3 Å³ per formula unit, formation energy -276 kcal/mol

---

NaCaFe2Si4O12
Space group C2 (No. 5), 40 atoms in the conventional cell
Cell: a = 9.704 Å, b = 8.841 Å, c = 5.261 Å, β = 106.28 °
Na ×2 at 0.5000 0.2002 0.5000; neighbours 8 O at 2.37–2.79 Å
Ca ×2 at 0.5000 0.8025 0.0000; neighbours 8 O at 2.34–2.70 Å
Fe ×2 at 0.5000 0.4001 0.0000; neighbours 6 O at 1.96–2.12 Å
Fe ×2 at 0.5000 0.5919 0.5000; neighbours 6 O at 2.04–2.12 Å
Si ×4 at 0.2881 0.9093 0.4807; neighbours 4 O at 1.59–1.67 Å
Si ×4 at 0.2898 0.0922 0.9876; neighbours 4 O at 1.59–1.66 Å
O ×4 at 0.6454 0.9827 0.7492; neighbours 2 Si at 1.65 Å, 1 Na at 2.52 Å, 1 Ca at 2.70 Å
O ×4 at 0.3607 0.7497 0.5688; neighbours 1 Si at 1.59 Å, 1 Fe at 2.04 Å, 1 Ca at 2.34 Å
O ×4 at 0.1154 0.9160 0.3821; neighbours 1 Si at 1.61 Å, 2 Fe at 2.01–2.11 Å, 1 Na at 2.38 Å
O ×4 at 0.6516 0.0134 0.2462; neighbours 2 Si at 1.65–1.67 Å, 1 Ca at 2.50 Å, 1 Na at 2.79 Å
O ×4 at 0.3599 0.2549 0.0618; neighbours 1 Si at 1.59 Å, 1 Fe at 1.96 Å, 1 Na at 2.37 Å
O ×4 at 0.1169 0.0844 0.9065; neighbours 1 Si at 1.61 Å, 2 Fe at 2.12 Å, 1 Ca at 2.36 Å
Volume 216.6 Å³ per formula unit, formation energy -1312 kcal/mol

---

Mg2FeIr5B2
Space group P4/mbm (No. 127), 20 atoms in the conventional cell
Cell: a = 9.350 Å, c = 2.905 Å
Mg ×4 at 0.8235 0.3235 0.0000; neighbours 1 B at 2.62 Å, 10 Ir at 2.75–2.92 Å, 2 Mg at 2.91 Å, 2 Fe at 3.45 Å
Fe ×2 at 0.5000 0.5000 0.0000; neighbours 8 Ir at 2.56 Å, 2 Fe at 2.91 Å, 4 Mg at 3.45 Å
B ×4 at 0.6257 0.1257 0.0000; neighbours 6 Ir at 2.15–2.21 Å, 1 Mg at 2.62 Å
Ir ×2 at 0.5000 0.0000 0.5000; neighbours 4 B at 2.21 Å, 4 Mg at 2.75 Å, 6 Ir at 2.76–2.91 Å
Ir ×8 at 0.7139 0.5707 0.5000; neighbours 2 B at 2.15 Å, 2 Fe at 2.56 Å, 6 Ir at 2.76–2.98 Å, 4 Mg at 2.80–2.92 Å
Volume 127.0 Å³ per formula unit, formation energy -88 kcal/mol

---

BaSrLa4O8
Space group Pmc2_1 (No. 26), 28 atoms in the conventional cell
Cell: a = 3.672 Å, b = 12.480 Å, c = 10.425 Å
Ba ×2 at 0.0000 0.3961 0.7591; neighbours 8 O at 2.79–2.99 Å
Sr ×2 at 0.5000 0.1070 0.2504; neighbours 8 O at 2.55–3.36 Å
La ×2 at 0.0000 0.3534 0.0977; neighbours 7 O at 2.43–3.05 Å
La ×2 at 0.5000 0.1350 0.9091; neighbours 7 O at 2.36–3.26 Å
La ×2 at 0.0000 0.8685 0.0677; neighbours 6 O at 2.31–2.58 Å
La ×2 at 0.5000 0.6325 0.9332; neighbours 6 O at 2.34–2.56 Å
O ×2 at 0.0000 0.5294 0.9973; neighbours 3 La at 2.34–2.43 Å, 2 Ba at 2.88–2.99 Å
O ×2 at 0.5000 0.9561 0.9830; neighbours 3 La at 2.31–2.36 Å, 2 Sr at 2.55–3.36 Å
O ×2 at 0.0000 0.9399 0.2775; neighbours 3 La at 2.36–2.47 Å, 2 Sr at 2.79 Å
O ×2 at 0.5000 0.5666 0.7211; neighbours 3 La at 2.36–2.45 Å, 2 Ba at 2.84 Å
O ×2 at 0.0000 0.1589 0.0705; neighbours 3 La at 2.44–2.51 Å, 2 Sr at 2.70 Å
O ×2 at 0.5000 0.3238 0.9415; neighbours 3 La at 2.38–2.48 Å, 2 Ba at 2.79 Å
O ×2 at 0.0000 0.2394 0.3568; neighbours 4 La at 2.56–3.05 Å, 2 Sr at 2.71 Å
O ×2 at 0.5000 0.2610 0.6353; neighbours 4 La at 2.49–3.26 Å, 2 Ba at 2.81 Å
Volume 238.9 Å³ per formula unit, formation energy -1123 kcal/mol